# Relaxed crystal structures (computed, from a machine-learned potential, ±3 kJ/mol per atom)

K2LaN5O17
Space group Fdd2 (No. 43), 200 atoms in the conventional cell
Cell: a = 11.135 Å, b = 20.778 Å, c = 12.336 Å
K ×16 at 0.4548 0.3975 0.7470
La ×8 at 0.5000 0.5000 0.2493
N ×16 at 0.2371 0.4923 0.3115
N ×16 at 0.9531 0.4228 0.5474
N ×8 at 0.5000 0.5000 0.5008
O ×16 at 0.3109 0.4501 0.3408
O ×16 at 0.2800 0.5438 0.2698
O ×16 at 0.6289 0.4851 0.8211
O ×16 at 0.8709 0.4326 0.6164
O ×16 at 0.5582 0.4388 0.0732
O ×16 at 0.9294 0.3986 0.4595
O ×16 at 0.4588 0.5470 0.4476
O ×8 at 0.5000 0.5000 0.6002
O ×16 at 0.5297 0.3642 0.2803
Volume 356.8 Å³ per formula unit, formation energy -1824 kJ/mol

K3La2N9O27
Space group P4_132 (No. 213), 164 atoms in the conventional cell
Cell: a = 13.507 Å
K ×12 at 0.8150 0.9350 0.3750
La ×8 at 0.2975 0.2025 0.7975
N ×12 at 0.2620 0.1250 0.0120
N ×24 at 0.3982 0.5908 0.8586
O ×24 at 0.5088 0.6555 0.6585
O ×24 at 0.7433 0.1661 0.0719
O ×24 at 0.8625 0.8090 0.6891
O ×12 at 0.3750 0.0549 0.6951
O ×24 at 0.9323 0.1009 0.4081
Volume 616.0 Å³ per formula unit, formation energy -4216 kJ/mol
Same arrangement of atoms: K3Sm2N9O27, K3Ce2N9O27, Rb3Ce2N9O27


# Relaxed crystal structure

### KNaLaNbO5
Space group P4/nmm (No. 129), 18 atoms in the conventional cell, origin choice 2
Cell: a = 5.777 Å, c = 8.230 Å
K ×2 at 0.7500 0.2500 0.0000
Na ×2 at 0.2500 0.2500 0.2414
La ×2 at 0.2500 0.7500 0.5000
Nb ×2 at 0.2500 0.2500 0.7464
O ×2 at 0.2500 0.2500 0.9684
O ×8 at 0.0215 0.4785 0.6759
Volume 137.3 Å³ per formula unit, formation energy -2552 kJ/mol